Polymorphs of CuTe2 (computed, ±7 meV/atom)

1) Pa-3, 70.7 Å³ per formula unit, relative energy 0 meV/atom; a = 6.562 Å
   Cu (0.000, 0.000, 0.500): 6 Te at 2.73 Å
   Te (0.621, 0.379, 0.879): 3 Cu at 2.73 Å, 1 Te at 2.76 Å
2) P-3m1, 69.0 Å³ per formula unit, relative energy 35 meV/atom; a = 3.982 Å, c = 5.027 Å
   Cu (0.000, 0.000, 0.500): 6 Te at 2.68 Å
   Te (0.333, 0.667, 0.775): 3 Cu at 2.68 Å, 3 Te at 3.22 Å

* * *

Polymorphs of Cu2SiTe3 (±4 kJ/mol)

1) Imm2, 153.6 Å³ per formula unit, relative energy 3.1 kJ/mol
   Cu: 4 Te at 2.54–2.57 Å
   Si: 4 Te at 2.48–2.63 Å
   Te: 1 Si at 2.48 Å, 3 Cu at 2.54–2.56 Å
   Te: 2 Cu at 2.57 Å, 2 Si at 2.63 Å
2) Cc, 153.4 Å³ per formula unit, relative energy 0.0 kJ/mol
   Cu: 4 Te at 2.55–2.62 Å
   Cu: 4 Te at 2.54–2.57 Å
   Si: 4 Te at 2.48–2.61 Å
   Te: 2 Cu at 2.57–2.62 Å, 2 Si at 2.58–2.61 Å
   Te: 1 Si at 2.48 Å, 3 Cu at 2.55 Å
   Te: 1 Si at 2.49 Å, 3 Cu at 2.54 Å